## Relaxed crystal structure (computed, ±3 kJ/mol per atom)

### Mg6YBiO8
Space group P1 (No. 1), 16 atoms in the conventional cell
Cell: a = 3.985 Å, b = 4.141 Å, c = 12.923 Å, α = 92.12 °, β = 96.60 °, γ = 90.13 °
Y ×1 at 0.9809 0.9831 0.0502
Mg ×1 at 0.4445 0.4720 0.9542
Mg ×1 at 0.6044 0.5493 0.4313
Mg ×1 at 0.3898 0.9545 0.8018
Mg ×1 at 0.5643 0.0180 0.2773
Mg ×1 at 0.8688 0.4550 0.7585
Mg ×1 at 0.0556 0.5086 0.2725
Bi ×1 at 0.0552 0.1532 0.5520
O ×1 at 0.8810 0.9527 0.7786
O ×1 at 0.0406 0.0066 0.2202
O ×1 at 0.3887 0.4550 0.8030
O ×1 at 0.5520 0.5160 0.2629
O ×1 at 0.4539 0.9749 0.9778
O ×1 at 0.6434 0.0275 0.4300
O ×1 at 0.9624 0.4776 0.0022
O ×1 at 0.1145 0.4960 0.4274
Volume 211.7 Å³ per formula unit, formation energy -4118 kJ/mol